Relaxed crystal structures (computed, from a machine-learned potential, ±0.7 kcal/mol per atom)

### Cs2Te4O9
Space group I-42d (No. 122), 120 atoms in the conventional cell
Cell: a = 10.671 Å, c = 20.345 Å
Cs ×8; neighbours 12 O at 3.21–3.76 Å
Cs ×8; neighbours 9 O at 3.08–3.62 Å
Te ×16; neighbours 4 O at 1.85–2.28 Å
Te ×16; neighbours 4 O at 1.83–2.37 Å
O ×16; neighbours 1 Te at 1.83 Å, 3 Cs at 3.19–3.74 Å
O ×16; neighbours 2 Te at 1.87–2.28 Å, 2 Cs at 3.21–3.62 Å
O ×16; neighbours 2 Te at 1.85–2.37 Å, 2 Cs at 3.08–3.76 Å
O ×16; neighbours 2 Te at 1.95–2.01 Å, 2 Cs at 3.14–3.30 Å
O ×8; neighbours 2 Te at 1.96 Å, 3 Cs at 3.12–3.57 Å
Volume 289.6 Å³ per formula unit, formation energy −482 kcal/mol

### Sr2MgCu2SmTaO8
Space group Cm (No. 8), 30 atoms in the conventional cell
Cell: a = 26.520 Å, b = 3.917 Å, c = 3.971 Å, β = 94.52 °
Sr ×2; neighbours 5 O at 2.55–2.60 Å
Sr ×2; neighbours 11 O at 2.69–3.07 Å
Sm ×2; neighbours 8 O at 2.44–2.55 Å
Mg ×2; neighbours 3 O at 2.03 Å
Ta ×2; neighbours 6 O at 1.85–2.12 Å
Cu ×2; neighbours 4 O at 1.96–1.99 Å
Cu ×2; neighbours 5 O at 1.96–2.33 Å
O ×2; neighbours 2 Cu at 1.96 Å, 2 Sm at 2.54 Å, 2 Sr at 2.56–2.58 Å
O ×2; neighbours 2 Cu at 1.99 Å, 2 Sm at 2.48 Å, 2 Sr at 2.60 Å
O ×2; neighbours 2 Cu at 1.96 Å, 2 Sm at 2.44 Å, 2 Sr at 2.69–2.80 Å
O ×2; neighbours 2 Cu at 1.98 Å, 2 Sm at 2.44 Å, 2 Sr at 2.70 Å
O ×2; neighbours 2 Ta at 1.85–2.12 Å, 2 Sr at 3.05 Å
O ×2; neighbours 2 Ta at 1.98 Å, 1 Mg at 2.03 Å, 1 Sr at 3.07 Å
O ×2; neighbours 1 Ta at 1.88 Å, 1 Cu at 2.33 Å, 4 Sr at 2.69–2.98 Å
O ×2; neighbours 2 Mg at 2.04 Å, 1 Ta at 2.09 Å, 1 Sr at 2.55 Å
Volume 205.6 Å³ per formula unit, formation energy −856 kcal/mol

* * *

Relaxed crystal structures (±0.03 eV per atom)

### EuVO3
Space group P2_1/c (No. 14), 20 atoms in the conventional cell
Cell: a = 7.579 Å, b = 5.347 Å, c = 5.611 Å, β = 90.12 °
Eu ×4 at 0.7499 0.9845 0.0618
V ×2 at 0.5000 0.5000 0.0000
V ×2 at 0.0000 0.5000 0.0000
O ×4 at 0.2502 0.5961 0.0304
O ×4 at 0.0491 0.2000 0.1947
O ×4 at 0.4497 0.1918 0.2043
Volume 56.9 Å³ per formula unit, formation energy -15.38 eV per formula unit

### Eu5B3ClO9
Space group C222_1 (No. 20), 72 atoms in the conventional cell
Cell: a = 9.948 Å, b = 14.154 Å, c = 7.371 Å
Eu ×4 at 0.2378 0.0000 0.0000
Eu ×8 at 0.8680 0.8725 0.0605
Eu ×4 at 0.5000 0.8646 0.2500
Eu ×4 at 0.5000 0.1374 0.2500
B ×8 at 0.6981 0.2875 0.0305
B ×4 at 0.6293 0.0000 0.0000
Cl ×4 at 0.5000 0.5500 0.2500
O ×4 at 0.4897 0.0000 0.0000
O ×8 at 0.3317 0.8085 0.9908
O ×8 at 0.6466 0.8003 0.0111
O ×8 at 0.3043 0.0006 0.6634
O ×8 at 0.6186 0.3532 0.1158
Volume 259.5 Å³ per formula unit, formation energy -56.99 eV per formula unit

### CrSO4
Space group Pnma (No. 62), 24 atoms in the conventional cell
Cell: a = 8.525 Å, b = 6.933 Å, c = 4.902 Å
Cr ×4 at 0.0000 0.0000 0.5000
S ×4 at 0.6855 0.7500 0.4604
O ×4 at 0.8628 0.7500 0.4531
O ×8 at 0.6353 0.9257 0.3207
O ×4 at 0.8683 0.2500 0.2419
Volume 72.4 Å³ per formula unit, formation energy -10.51 eV per formula unit